# Cs2RScCl6 in Fm-3m (No. 225): R = Li, Na, K and Rb (computed, machine-learned potential, ±0.03 eV/atom)

compound,a (Å),volume per formula unit (Å³),R–Cl distance (Å),formation energy from the elements (eV/atom)
Cs2LiScCl6,10.140,260.7,2.59,-2.433
Cs2NaScCl6,10.387,280.2,2.72,-2.444
Cs2KScCl6,10.782,313.4,2.92,-2.447
Cs2RbScCl6,10.998,332.6,3.03,-2.425


# Crystal structures of CuScO2 (±0.6 kcal/mol)

1) P6_3/mmc, 50.8 Å³ per formula unit, energy above the lowest 0.0 kcal/mol; a = 3.211 Å, c = 11.377 Å
   Sc (0.000, 0.000, 0.000): 6 O at 2.11 Å
   Cu (0.667, 0.333, 0.750): 2 O at 1.83 Å
   O (0.333, 0.667, 0.411): 1 Cu at 1.83 Å, 3 Sc at 2.11 Å
2) R-3m, 50.8 Å³ per formula unit, energy above the lowest 0.0 kcal/mol; a = 3.211 Å, c = 17.066 Å
   Sc (0.667, 0.333, 0.833): 6 O at 2.11 Å
   Cu (0.000, 0.000, 0.000): 2 O at 1.83 Å
   O (0.000, 0.000, 0.893): 1 Cu at 1.83 Å, 3 Sc at 2.11 Å


# Sc2XCu in Fm-3m (No. 225): X = Tc, Ru, Rh and Pd (±0.05 eV per atom)

- Sc2TcCu: a 6.450 Å, X–Sc distance 2.79 Å, formation energy from the elements -0.82 eV per formula unit
- Sc2RuCu: a 6.418 Å, X–Sc distance 2.78 Å, formation energy from the elements -1.75 eV per formula unit
- Sc2RhCu: a 6.443 Å, X–Sc distance 2.79 Å, formation energy from the elements -2.51 eV per formula unit
- Sc2PdCu: a 6.524 Å, X–Sc distance 2.82 Å, formation energy from the elements -2.33 eV per formula unit


# Crystal structures of ScCuSi (±1.9 kJ/mol)

A) Pnma, 46.5 Å³ per formula unit, energy above the lowest 2.6 kJ/mol; a = 6.539 Å, b = 3.937 Å, c = 7.228 Å
   Sc (0.489, 0.750, 0.692): 6 Si at 2.75–3.43 Å, 6 Cu at 2.84–3.10 Å, 6 Sc at 3.38–3.94 Å
   Cu (0.152, 0.250, 0.564): 4 Si at 2.40–2.53 Å, 6 Sc at 2.84–3.10 Å, 2 Cu at 2.94 Å
   Si (0.769, 0.250, 0.613): 4 Cu at 2.40–2.53 Å, 6 Sc at 2.75–3.43 Å
B) P-62m, 46.2 Å³ per formula unit, energy above the lowest 0.0 kJ/mol; a = 6.381 Å, c = 3.927 Å
   Sc (0.431, 0.431, 0.000): 5 Si at 2.73–2.75 Å, 6 Cu at 2.86–3.09 Å, 6 Sc at 3.28–3.93 Å
   Cu (0.000, 0.242, 0.500): 4 Si at 2.47–2.50 Å, 2 Cu at 2.68 Å, 6 Sc at 2.86–3.09 Å
   Si (0.667, 0.333, 0.500): 3 Cu at 2.47 Å, 6 Sc at 2.73 Å
   Si (0.000, 0.000, 0.000): 6 Cu at 2.50 Å, 3 Sc at 2.75 Å


# Crystal structures of Cu2Sc2O5 (±7 meV/atom)

1) Pm, 105.9 Å³ per formula unit, relative energy 125 meV/atom; a = 5.647 Å, b = 3.342 Å, c = 5.838 Å, β = 106.1 °
   Sc: 6 to 7 O at 2.04–2.27 Å
   Cu: 3 to 4 O at 1.82–1.91 Å
   O: 1 to 3 Cu at 1.82–1.91 Å, 1 to 3 Sc at 2.04–2.27 Å

2) Pna2_1, 100.0 Å³ per formula unit, relative energy 0 meV/atom; a = 10.403 Å, b = 3.208 Å, c = 11.984 Å
   Sc: 6 O at 2.07–2.18 Å
   Cu: 4 O at 1.92–1.97 Å
   O: 1 to 2 Cu at 1.92–1.97 Å, 2 to 3 Sc at 2.07–2.18 Å


# Crystal structures of Cu2ScO4 (±5 kJ/mol)

a) C2/c, 68.6 Å³ per formula unit, energy above the lowest 0.0 kJ/mol; a = 7.471 Å, b = 9.329 Å, c = 5.383 Å, β = 133.0 °
   Sc (0.000, 0.374, 0.750): 8 O at 2.20–2.30 Å
   Cu (0.500, 0.500, 0.000): 4 O at 1.91–1.94 Å
   Cu (0.750, 0.250, 0.000): 4 O at 1.82–1.84 Å
   O (0.196, 0.573, 0.090): 2 Cu at 1.84–1.91 Å, 2 Sc at 2.20–2.30 Å
   O (0.661, 0.319, 0.219): 2 Cu at 1.82–1.94 Å, 2 Sc at 2.23 Å

b) C2/c, 74.0 Å³ per formula unit, energy above the lowest 48.5 kJ/mol; a = 6.480 Å, b = 8.694 Å, c = 5.830 Å, β = 115.7 °
   Sc (0.500, 0.605, 0.750): 8 O at 2.07–2.93 Å
   Cu (0.750, 0.250, 0.000): 4 O at 1.82–1.84 Å
   Cu (0.500, 0.000, 0.000): 4 O at 1.92–1.99 Å
   O (0.217, 0.957, 0.044): 2 Cu at 1.84–1.99 Å, 2 Sc at 2.12–2.27 Å
   O (0.472, 0.219, 0.999): 2 Cu at 1.82–1.92 Å, 2 Sc at 2.07–2.93 Å


# Mixtures of solids and their lowest-energy products at 0 K

ScF3 + Hg2F2: no products of lower energy found
2 UTe3 + 3 K2Te = K2Te3 + 2 K2UTe3   -33 ± 12 kcal/mol
TlF3 + Pt: no products of lower energy found
3 Tl2O + 2 Nd = 6 Tl + Nd2O3   -315 ± 5 kcal/mol
3 Ag2O + 2 Ac = 6 Ag + Ac2O3   -397 ± 5 kcal/mol
Ho2O3 + 2 Lu = 2 Ho + Lu2O3   -7 ± 3 kcal/mol
2 LuF3 + 3 Sr = 2 Lu + 3 SrF2   -79 ± 5 kcal/mol
ThS2 + Pm2S3: no products of lower energy found


# Median bond lengths in relaxed crystals

bond       neighbours  average length, median (Å)  average length, middle 80% (Å)  crystals  example
Sc(III)–F  6           2.01                        1.99–2.02                       37        Cs2KScF6
Sc(III)–F  7           2.07                        2.06–2.08                       4         KSc2F7


# A2LiScF6 in Fm-3m (No. 225): A = Na, K and Rb (±0.03 eV per atom)

| compound | a (Å) | volume per formula unit (Å³) | A–F distance (Å) | energy of formation (eV per formula unit) |
| --- | --- | --- | --- | --- |
| Na2LiScF6 | 7.872 | 122.0 | 2.78 | -34.97 |
| K2LiScF6 | 8.082 | 132.0 | 2.86 | -36.27 |
| Rb2LiScF6 | 8.264 | 141.1 | 2.92 | -36.19 |


# Mixtures of solids and their lowest-energy products at 0 K

ScF3 + In: no products of lower energy found
4 SiS2 + 8 Fe → Fe3Si + FeSi + 2 Fe2SiS4   −136 ± 70 kJ/mol
3 TlCl + V → 2 Tl + TlVCl3   −74 ± 13 kJ/mol
AsI3 + La → As + LaI3   −602 ± 10 kJ/mol
SnS2 + Ga2S3: no products of lower energy found
3 FeCl2 + AuCl3 → Au + 3 FeCl3   −71 ± 20 kJ/mol
Ge3N4 + AlN: no products of lower energy found
3 FeI2 + 2 Ti → 3 Fe + 2 TiI3   −378 ± 20 kJ/mol